# Crystal structures (computed, ±0.05 eV/atom)

Al2H9C3P3O9
Space group P31c (No. 159), 104 atoms in the conventional cell
Cell: a = 13.925 Å, c = 8.563 Å
Al ×2 at 0.3333 0.6667 0.9876; neighbours 6 O at 1.87 Å
Al ×6 at 0.9033 0.3898 0.0580; neighbours 4 O at 1.73 Å
P ×6 at 0.3466 0.8630 0.1989; neighbours 3 O at 1.49–1.54 Å, 1 C at 1.78 Å
P ×6 at 0.8143 0.5310 0.2313; neighbours 3 O at 1.49–1.53 Å, 1 C at 1.78 Å
H ×6 at 0.9655 0.6618 0.3848; neighbours 1 C at 1.09 Å
H ×6 at 0.9562 0.7200 0.2051; neighbours 1 C at 1.09 Å
H ×6 at 0.6071 0.8409 0.1184; neighbours 1 C at 1.09 Å
H ×6 at 0.1758 0.7219 0.3047; neighbours 1 C at 1.09 Å
H ×6 at 0.8382 0.1377 0.3589; neighbours 1 C at 1.09 Å
H ×6 at 0.1789 0.8509 0.2855; neighbours 1 C at 1.09 Å
C ×6 at 0.5932 0.7992 0.2304; neighbours 3 H at 1.09 Å, 1 P at 1.78 Å
C ×6 at 0.2422 0.3335 0.8018; neighbours 3 H at 1.09 Å, 1 P at 1.78 Å
O ×6 at 0.5896 0.2075 0.6135; neighbours 1 P at 1.49 Å, 1 Al at 1.87 Å
O ×6 at 0.5945 0.6255 0.1083; neighbours 1 P at 1.54 Å, 1 Al at 1.73 Å
O ×6 at 0.7156 0.2549 0.3632; neighbours 1 P at 1.49 Å, 1 Al at 1.88 Å
O ×6 at 0.5445 0.7442 0.6042; neighbours 1 P at 1.53 Å, 1 Al at 1.74 Å
O ×6 at 0.8968 0.4048 0.8583; neighbours 1 P at 1.54 Å, 1 Al at 1.73 Å
O ×6 at 0.3959 0.5103 0.6529; neighbours 1 P at 1.53 Å, 1 Al at 1.73 Å
Volume 359.5 Å³ per formula unit, formation energy -1.630 eV/atom

---

Cu3TaTe2Se2
Space group Cmm2 (No. 35), 16 atoms in the conventional cell
Cell: a = 8.083 Å, b = 8.275 Å, c = 5.750 Å
Ta ×2 at 0.5000 0.0000 0.9974; neighbours 2 Se at 2.44 Å, 2 Te at 2.64 Å
Cu ×4 at 0.2500 0.7500 0.9889; neighbours 2 Se at 2.44 Å, 2 Te at 2.60 Å
Cu ×2 at 0.5000 0.0000 0.5020; neighbours 2 Se at 2.45 Å, 2 Te at 2.58 Å
Te ×4 at 0.7684 0.0000 0.2604; neighbours 3 Cu at 2.58–2.60 Å, 1 Ta at 2.64 Å
Se ×4 at 0.0000 0.2600 0.7510; neighbours 1 Ta at 2.44 Å, 3 Cu at 2.44 Å
Volume 192.3 Å³ per formula unit, formation energy -0.483 eV/atom

---

K2MgO2
Space group Pbcn (No. 60), 20 atoms in the conventional cell
Cell: a = 10.408 Å, b = 5.937 Å, c = 5.386 Å
K ×8 at 0.3455 0.8720 0.9962; neighbours 6 O at 2.63–3.34 Å
Mg ×4 at 0.5000 0.5010 0.2500; neighbours 4 O at 1.98 Å
O ×8 at 0.4050 0.3194 0.0005; neighbours 2 Mg at 1.98 Å, 6 K at 2.63–3.34 Å
Volume 83.2 Å³ per formula unit, formation energy -1.979 eV/atom

---

Rb2BeF4
Space group Pnma (No. 62), 28 atoms in the conventional cell
Cell: a = 7.615 Å, b = 5.797 Å, c = 10.108 Å
Rb ×4 at 0.6615 0.2500 0.9052; neighbours 11 F at 2.86–3.33 Å
Rb ×4 at 0.5163 0.7500 0.6896; neighbours 9 F at 2.76–3.07 Å
Be ×4 at 0.7396 0.2500 0.5813; neighbours 4 F at 1.54 Å
F ×8 at 0.8133 0.4678 0.6500; neighbours 1 Be at 1.55 Å, 5 Rb at 2.77–3.10 Å
F ×4 at 0.5374 0.2500 0.5897; neighbours 1 Be at 1.54 Å, 5 Rb at 2.85–3.33 Å
F ×4 at 0.6942 0.7500 0.9359; neighbours 1 Be at 1.55 Å, 5 Rb at 2.76–3.15 Å
Volume 111.6 Å³ per formula unit, formation energy -3.351 eV/atom

---

SrZrO3
Space group R-3 (No. 148), 30 atoms in the conventional cell
Cell: a = 5.663 Å, c = 15.971 Å
Sr ×6 at 0.0000 0.0000 0.3655; neighbours 6 O at 2.44–2.60 Å
Zr ×6 at 0.6667 0.3333 0.4865; neighbours 6 O at 2.05–2.17 Å
O ×18 at 0.5957 0.9836 0.4260; neighbours 2 Zr at 2.05–2.17 Å, 2 Sr at 2.44–2.60 Å
Volume 73.9 Å³ per formula unit, formation energy -3.592 eV/atom
Same arrangement of atoms: CaTiO3, MgSiO3, CdTiO3, MnGeO3

---

DyNi3Sn2
Space group P6/mmm (No. 191), 18 atoms in the conventional cell
Cell: a = 9.397 Å, c = 4.035 Å
Dy ×1 at 0.0000 0.0000 0.0000; neighbours 6 Ni at 2.96 Å, 12 Sn at 3.65 Å, 2 Dy at 4.03 Å
Dy ×2 at 0.3333 0.6667 0.5000; neighbours 6 Sn at 3.18 Å, 12 Ni at 3.18–3.38 Å, 2 Dy at 4.03 Å
Ni ×6 at 0.1821 0.3642 0.0000; neighbours 4 Sn at 2.55 Å, 4 Ni at 2.60–2.96 Å, 3 Dy at 2.96–3.18 Å
Ni ×3 at 0.5000 0.0000 0.0000; neighbours 4 Ni at 2.60 Å, 4 Sn at 2.61 Å, 4 Dy at 3.38 Å
Sn ×6 at 0.3236 0.0000 0.5000; neighbours 6 Ni at 2.55–2.61 Å, 3 Sn at 3.04–3.32 Å, 4 Dy at 3.18–3.65 Å
Volume 102.9 Å³ per formula unit, formation energy -0.437 eV/atom
Same arrangement of atoms: TbNi3Sn2, YNi3Sn2, SmNi3Sn2

---

Rb2AgTaS2
Space group P1 (No. 1), 24 atoms in the conventional cell
Cell: a = 5.707 Å, b = 9.289 Å, c = 15.346 Å, α = 103.61 °, β = 90.08 °, γ = 107.55 °
Rb ×1 at 0.6101 0.2518 0.3608; neighbours 6 S at 3.34–4.12 Å
Rb ×1 at 0.9128 0.7442 0.4598; neighbours 5 S at 3.29–3.55 Å
Rb ×1 at 0.1692 0.2552 0.5399; neighbours 5 S at 3.29–3.55 Å
Rb ×1 at 0.1140 0.6242 0.0303; neighbours 4 S at 3.16–3.52 Å
Rb ×1 at 0.3607 0.7460 0.6392; neighbours 6 S at 3.36–4.06 Å
Rb ×1 at 0.8675 0.1557 0.1289; neighbours 5 S at 3.20–3.81 Å
Rb ×1 at 0.7018 0.8452 0.8720; neighbours 5 S at 3.21–3.85 Å
Rb ×1 at 0.4924 0.3769 0.9699; neighbours 4 S at 3.16–3.52 Å
Ta ×1 at 0.8039 0.4446 0.7297; neighbours 2 S at 2.28–2.32 Å, 1 Ta at 2.77 Å, 2 Ag at 2.85–2.90 Å
Ta ×1 at 0.8909 0.1880 0.7694; neighbours 2 S at 2.30–2.32 Å, 2 Ag at 2.77–2.88 Å, 1 Ta at 2.77 Å
Ta ×1 at 0.7006 0.8118 0.2305; neighbours 2 S at 2.30–2.33 Å, 1 Ta at 2.77 Å, 2 Ag at 2.78–2.88 Å
Ta ×1 at 0.3618 0.5560 0.2702; neighbours 2 S at 2.28–2.33 Å, 1 Ta at 2.77 Å, 2 Ag at 2.85–2.89 Å
Ag ×1 at 0.3192 0.4505 0.7713; neighbours 1 S at 2.61 Å, 2 Ta at 2.85–2.88 Å
Ag ×1 at 0.4035 0.1665 0.7330; neighbours 1 S at 2.60 Å, 2 Ta at 2.77–2.90 Å
Ag ×1 at 0.2344 0.8330 0.2672; neighbours 1 S at 2.59 Å, 2 Ta at 2.78–2.89 Å
Ag ×1 at 0.8708 0.5493 0.2285; neighbours 1 S at 2.60 Å, 2 Ta at 2.85–2.88 Å
S ×1 at 0.0934 0.6587 0.8229; neighbours 1 Ta at 2.32 Å, 1 Ag at 2.61 Å, 4 Rb at 3.21–3.37 Å
S ×1 at 0.9159 0.2238 0.9232; neighbours 1 Ta at 2.30 Å, 5 Rb at 3.16–3.52 Å
S ×1 at 0.6878 0.7770 0.0767; neighbours 1 Ta at 2.30 Å, 5 Rb at 3.16–3.52 Å
S ×1 at 0.7768 0.4544 0.5834; neighbours 1 Ta at 2.28 Å, 6 Rb at 3.29–4.06 Å
S ×1 at 0.4412 0.3416 0.1771; neighbours 1 Ta at 2.33 Å, 1 Ag at 2.60 Å, 4 Rb at 3.20–3.37 Å
S ×1 at 0.9677 0.9847 0.6651; neighbours 1 Ta at 2.32 Å, 1 Ag at 2.60 Å, 5 Rb at 3.36–3.85 Å
S ×1 at 0.9796 0.0154 0.3345; neighbours 1 Ta at 2.33 Å, 1 Ag at 2.59 Å, 5 Rb at 3.36–3.81 Å
S ×1 at 0.3239 0.5456 0.4165; neighbours 1 Ta at 2.28 Å, 6 Rb at 3.29–4.12 Å
Volume 187.9 Å³ per formula unit, formation energy -0.644 eV/atom

---

Na4Ca2La2SiS5O24
Space group P1 (No. 1), 114 atoms in the conventional cell
Cell: a = 8.974 Å, b = 9.143 Å, c = 22.931 Å, α = 90.85 °, β = 90.11 °, γ = 118.80 °
Na: neighbours 5 to 9 O at 2.21–3.02 Å
Ca: neighbours 6 to 7 O at 2.20–3.08 Å
La: neighbours 8 to 9 O at 2.18–3.38 Å
Si: neighbours 4 O at 1.60–1.66 Å
S: neighbours 4 O at 1.44–1.51 Å
O: neighbours 0 to 1 S at 1.44–1.51 Å, 0 to 3 Na at 2.21–3.02 Å, 0 to 2 Ca at 2.20–3.08 Å, 0 to 2 La at 2.18–3.38 Å, 0 to 1 Si at 1.60–1.66 Å
Volume 549.5 Å³ per formula unit, formation energy -2.475 eV/atom